# Lowest-energy products of mixtures of solids, 0 K (computed, from a machine-learned potential)

MnO2 + RuO2: no products of lower energy found

GeBr2 + Pb → Ge + PbBr2
Formation energies (kJ/mol): GeBr2 -167; Pb 0; Ge 0; PbBr2 -265.
ΔE = 1×(0) + 1×(-265) − 1×(-167) − 1×(0) = -98 ± 8 kJ/mol

Sc2Te3 + Cs2Te: no products of lower energy found

EuF2 + Tb: no products of lower energy found

HfCl4 + Co: no products of lower energy found

PbCl4 + 2 Ba → Pb + 2 BaCl2
Formation energies (kJ/mol): PbCl4 -346; Ba 0; Pb 0; BaCl2 -865.
ΔE = 1×(0) + 2×(-865) − 1×(-346) − 2×(0) = -1384 ± 13 kJ/mol

HfS2 + 4 Cs → Hf + 2 Cs2S
Formation energies (kJ/mol): HfS2 -515; Cs 0; Hf 0; Cs2S -361.
ΔE = 1×(0) + 2×(-361) − 1×(-515) − 4×(0) = -207 ± 20 kJ/mol

2 Tl2O + Re → 4 Tl + ReO2
Formation energies (kJ/mol): Tl2O -162.5; Re 0.0; Tl 0.0; ReO2 -446.4.
ΔE = 4×(0.0) + 1×(-446.4) − 2×(-162.5) − 1×(0.0) ≈ -121 ± 13 kJ/mol

---

# Average voltages against K, lowest structures at 0 K (±0.15 V)

composition without K  step                  K per unit of it  voltage against K metal (V)
MnCPO7                 KMnCPO7 to K2MnCPO7   1 to 2            3.59
MnCPO7                 K2MnCPO7 to K3MnCPO7  2 to 3            3.53
MnH2PO5                MnH2PO5 to KMnH2PO5   0 to 1            3.39
MnO2                   MnO2 to KMn8O16       0 to 0.12         4.08
MnO2                   KMn8O16 to KMn4O8     0.12 to 0.25      3.55
MnO2                   KMn4O8 to K3Mn4O8     0.25 to 0.75      2.06
MnO2                   K3Mn4O8 to KMnO2      0.75 to 1         1.77
MnO2                   KMnO2 to K5Mn3O6      1 to 1.67         0.31
MnO4                   KMnO4 to K3Mn2O8      1 to 1.5          3.54
MnO4                   K3Mn2O8 to K2MnO4     1.5 to 2          3.30
MnO4                   K2MnO4 to K11Mn4O16   2 to 2.75         2.55
MnO4                   K11Mn4O16 to K4MnO4   2.75 to 4         1.11

---

# Lowest-energy products of mixtures of solids, 0 K

3 MnO + 2 Tb → 3 Mn + Tb2O3   -162 ± 4 kcal/mol
DyN + Ca3N2: no products of lower energy found
PrF3 + Pu: no products of lower energy found
ThCl4 + LiCl: no products of lower energy found
Cr2S3 + 3 Tb2S3 → 2 Tb3CrS6   -6 ± 11 kcal/mol
3 SiS2 + 4 Ac → 3 Si + 2 Ac2S3   -410 ± 30 kcal/mol
2 BiF3 + 3 Mn → 2 Bi + 3 MnF2   -183 ± 5 kcal/mol
CaCl2 + Fe: no products of lower energy found
3 TcI4 + 8 PtI2 → 7 PtI4 + Tc3Pt   -23 ± 7 kcal/mol
MgF2 + IrF4: no products of lower energy found

---

# Mn3JO8 (R-3m), J = V, Cr, Fe, Co and Ni (±0.03 eV/atom)

- Mn3VO8: a 5.739 Å, c 13.315 Å, volume per formula unit 126.6 Å³, J–O distance 1.92 Å, formation energy -1.894 eV/atom
- Mn3CrO8: a 5.725 Å, c 13.293 Å, volume per formula unit 125.8 Å³, J–O distance 1.91 Å, formation energy -1.780 eV/atom
- Mn3FeO8: a 5.694 Å, c 13.308 Å, volume per formula unit 124.5 Å³, J–O distance 1.89 Å, formation energy -1.612 eV/atom
- Mn3CoO8: a 5.683 Å, c 13.244 Å, volume per formula unit 123.5 Å³, J–O distance 1.88 Å, formation energy -1.546 eV/atom
- Mn3NiO8: a 5.677 Å, c 13.283 Å, volume per formula unit 123.6 Å³, J–O distance 1.88 Å, formation energy -1.517 eV/atom

---

# Lowest-energy products of mixtures of solids, 0 K

2 MnO + Hf = 2 Mn + HfO2   -334 ± 10 kJ/mol
3 ZrSe2 + 4 Pr = 4 PrSe + Zr2Se + ZrSe   -972 ± 50 kJ/mol

---

5 MnO2 + 15 MgO = 2 Mg6MnO8 + 3 MgMnO3   -1.86 ± 0.7 eV
As2S3 + P2S5 = S + As2P2S7   -0.27 ± 0.4 eV
TbF3 + Y = Tb + YF3   -0.37 ± 0.1 eV
Cs2O + Mg = 2 Cs + MgO   -2.74 ± 0.08 eV